# Crystal structures (calculated, machine-learned potential, ±5 kJ/mol per atom)

### YbCu
Space group Pnma (No. 62), 8 atoms in the conventional cell
Cell: a = 7.494 Å, b = 4.235 Å, c = 5.704 Å
Yb ×4 at 0.1792 0.7500 0.1274
Cu ×4 at 0.0324 0.7500 0.6141
Volume 45.3 Å³ per formula unit, formation energy -27 kJ/mol

### Yb3Cu
Space group Pm-3m (No. 221), 4 atoms in the conventional cell
Cell: a = 4.851 Å
Yb ×3 at 0.0000 0.5000 0.5000
Cu ×1 at 0.0000 0.0000 0.0000
Volume 114.2 Å³ per formula unit, formation energy 58 kJ/mol